# Relaxed crystal structures (computed, ±0.05 eV/atom)

BC5
Space group P-1 (No. 2), 12 atoms in the conventional cell
Cell: a = 4.369 Å, b = 4.491 Å, c = 4.500 Å, α = 61.15 °, β = 70.89 °, γ = 79.60 °
B ×2 at 0.1808 0.3715 0.2346
C ×2 at 0.6848 0.6744 0.1122
C ×2 at 0.3177 0.6767 0.2334
C ×2 at 0.8026 0.3281 0.4061
C ×2 at 0.6592 0.0548 0.3933
C ×2 at 0.1899 0.0003 0.9400
Volume 36.5 Å³ per formula unit, formation energy 0.214 eV/atom

Na8Zn3TiSi3S3O24
Space group P1 (No. 1), 126 atoms in the conventional cell
Cell: a = 8.942 Å, b = 8.975 Å, c = 21.322 Å, α = 90.86 °, β = 91.59 °, γ = 119.31 °
Na: neighbours 5 to 9 O at 2.25–3.05 Å
Ti: neighbours 6 O at 1.79–2.21 Å
Zn: neighbours 4 to 6 O at 1.86–2.34 Å
Si: neighbours 4 O at 1.59–1.71 Å
S: neighbours 4 O at 1.45–1.52 Å
O: neighbours 0 to 1 S at 1.45–1.52 Å, 0 to 2 Zn at 1.86–2.34 Å, 1 to 4 Na at 2.25–3.05 Å, 0 to 1 Si at 1.59–1.71 Å, 0 to 1 Ti at 1.79–2.21 Å
Volume 496.9 Å³ per formula unit, formation energy -2.284 eV/atom

LiFeP2O7
Space group P2_1/c (No. 14), 44 atoms in the conventional cell
Cell: a = 8.255 Å, b = 4.966 Å, c = 13.192 Å, β = 116.74 °
Li ×4 at 0.9198 0.2677 0.7995
Fe ×4 at 0.2342 0.7593 0.4703
P ×4 at 0.2011 0.2639 0.6157
P ×4 at 0.6750 0.7438 0.1455
O ×4 at 0.3506 0.2066 0.7428
O ×4 at 0.0290 0.3499 0.1145
O ×4 at 0.1869 0.4497 0.3561
O ×4 at 0.2449 0.9623 0.3391
O ×4 at 0.1866 0.9343 0.0920
O ×4 at 0.2662 0.3884 0.0435
O ×4 at 0.5097 0.2822 0.4497
Volume 120.7 Å³ per formula unit, formation energy -2.391 eV/atom

CsNa5W2N6
Space group P2_1/c (No. 14), 112 atoms in the conventional cell
Cell: a = 9.382 Å, b = 10.165 Å, c = 19.459 Å, β = 90.10 °
Cs ×4 at 0.1268 0.2392 0.0414
Cs ×4 at 0.6171 0.2705 0.0806
Na ×4 at 0.3762 0.9962 0.5646
Na ×4 at 0.3809 0.5052 0.5630
Na ×4 at 0.1254 0.0059 0.6796
Na ×4 at 0.0999 0.4934 0.6808
Na ×4 at 0.3712 0.5102 0.7913
Na ×4 at 0.1269 0.5196 0.9475
Na ×4 at 0.6357 0.5114 0.6721
Na ×4 at 0.8786 0.8325 0.6607
Na ×4 at 0.3805 0.8349 0.7139
Na ×4 at 0.1315 0.5098 0.4414
W ×4 at 0.9208 0.2628 0.2128
W ×4 at 0.1726 0.7568 0.0953
W ×4 at 0.5787 0.7550 0.5882
W ×4 at 0.6728 0.7399 0.7813
N ×4 at 0.3605 0.3978 0.4504
N ×4 at 0.1338 0.7504 0.6923
N ×4 at 0.8403 0.3728 0.6663
N ×4 at 0.5823 0.6245 0.3241
N ×4 at 0.1315 0.9231 0.3225
N ×4 at 0.9176 0.3849 0.9420
N ×4 at 0.6254 0.2597 0.9160
N ×4 at 0.8756 0.7450 0.2918
N ×4 at 0.3472 0.3966 0.9561
N ×4 at 0.3853 0.0787 0.6862
N ×4 at 0.6322 0.7408 0.1848
N ×4 at 0.1090 0.9117 0.0597
Volume 232.0 Å³ per formula unit, formation energy -0.453 eV/atom


### Li3Fe3P4O16
Space group P1 (No. 1), 78 atoms in the conventional cell
Cell: a = 7.892 Å, b = 8.663 Å, c = 13.008 Å, α = 85.34 °, β = 89.83 °, γ = 89.87 °
Li: neighbours 5 O at 1.82–2.22 Å
Fe: neighbours 5 to 6 O at 1.86–2.28 Å
P: neighbours 4 O at 1.48–1.59 Å
O: neighbours 1 P at 1.48–1.59 Å, 0 to 2 Fe at 1.86–2.28 Å, 0 to 2 Li at 1.82–2.22 Å
Volume 295.5 Å³ per formula unit, formation energy -2.362 eV/atom

### WO4
Space group Pnnm (No. 58), 40 atoms in the conventional cell
Cell: a = 5.308 Å, b = 9.916 Å, c = 11.940 Å
W ×4 at 0.4359 0.2597 0.0000
W ×4 at 0.5000 0.0000 0.1748
O ×4 at 0.6240 0.0412 0.0000
O ×4 at 0.2816 0.4081 0.0000
O ×8 at 0.3342 0.1728 0.1277
O ×8 at 0.7900 0.3060 0.0560
O ×8 at 0.7315 0.0625 0.2591
Volume 78.5 Å³ per formula unit, formation energy -1.403 eV/atom

### KAuI4O12
Space group P1 (No. 1), 18 atoms in the conventional cell
Cell: a = 5.629 Å, b = 7.151 Å, c = 8.100 Å, α = 105.20 °, β = 93.49 °, γ = 111.93 °
K ×1 at 0.1924 0.1000 0.8858
Au ×1 at 0.4097 0.0979 0.3738
I ×1 at 0.4994 0.7829 0.5824
I ×1 at 0.8858 0.4093 0.2377
I ×1 at 0.8107 0.4429 0.7451
I ×1 at 0.5117 0.7447 0.0648
O ×1 at 0.3473 0.7766 0.7701
O ×1 at 0.4771 0.2993 0.6084
O ×1 at 0.2593 0.8588 0.4692
O ×1 at 0.8212 0.6987 0.7529
O ×1 at 0.7603 0.0411 0.6587
O ×1 at 0.8647 0.1546 0.1162
O ×1 at 0.2247 0.5019 0.0046
O ×1 at 0.6523 0.7591 0.2745
O ×1 at 0.6816 0.4284 0.9415
O ×1 at 0.3119 0.9040 0.1343
O ×1 at 0.5399 0.3358 0.2746
O ×1 at 0.0280 0.4246 0.4491
Volume 287.2 Å³ per formula unit, formation energy -0.476 eV/atom

### LiGd2Rh
Space group Fm-3m (No. 225), 16 atoms in the conventional cell
Cell: a = 6.999 Å
Li ×4 at 0.5000 0.5000 0.5000
Gd ×8 at 0.7500 0.2500 0.7500
Rh ×4 at 0.0000 0.0000 0.0000
Volume 85.7 Å³ per formula unit, formation energy -0.384 eV/atom
Same arrangement of atoms: La2HgTl, LiPr2Ga, MgHo2In, La2ZnHg

### Sn5O7
Space group P2_1 (No. 4), 24 atoms in the conventional cell
Cell: a = 3.273 Å, b = 18.346 Å, c = 6.976 Å, β = 103.54 °
Sn ×2 at 0.1694 0.5850 0.8447
Sn ×2 at 0.9485 0.4908 0.4030
Sn ×2 at 0.6393 0.4203 0.7863
Sn ×2 at 0.5173 0.1973 0.5317
Sn ×2 at 0.6515 0.8484 0.7985
O ×2 at 0.7916 0.9771 0.0778
O ×2 at 0.4460 0.0119 0.3874
O ×2 at 0.2553 0.8434 0.0060
O ×2 at 0.9640 0.1282 0.4248
O ×2 at 0.9461 0.8911 0.3876
O ×2 at 0.2615 0.1105 0.0168
O ×2 at 0.6140 0.7452 0.7304
Volume 203.6 Å³ per formula unit, formation energy -1.443 eV/atom

### ErAlB4
Space group Pbam (No. 55), 24 atoms in the conventional cell
Cell: a = 5.914 Å, b = 11.456 Å, c = 3.496 Å
Er ×4 at 0.8711 0.6506 0.0000
Al ×4 at 0.8615 0.9099 0.0000
B ×4 at 0.6144 0.5471 0.5000
B ×4 at 0.6329 0.9691 0.5000
B ×4 at 0.5264 0.6930 0.5000
B ×4 at 0.7096 0.8125 0.5000
Volume 59.2 Å³ per formula unit, formation energy -0.566 eV/atom

### LiCrVP2O8F2
Space group P1 (No. 1), 75 atoms in the conventional cell
Cell: a = 5.046 Å, b = 7.169 Å, c = 24.065 Å, α = 97.50 °, β = 90.78 °, γ = 106.22 °
Li: neighbours 1 F at 1.88–1.90 Å, 4 O at 1.99–2.29 Å
V: neighbours 4 O at 1.75–1.97 Å, 2 F at 1.88–1.96 Å
Cr: neighbours 2 F at 1.91–1.96 Å, 4 O at 1.91–2.00 Å
P: neighbours 4 O at 1.50–1.59 Å
O: neighbours 1 P at 1.50–1.59 Å, 0 to 1 Cr at 1.91–2.00 Å, 0 to 1 V at 1.75–1.97 Å, 0 to 1 Li at 1.99–2.29 Å
F: neighbours 1 V at 1.88–1.96 Å, 1 Cr at 1.91–1.96 Å, 0 to 1 Li at 1.88–1.90 Å
Volume 165.5 Å³ per formula unit, formation energy -2.618 eV/atom

### K19Ti3Sb29O88
Space group P1 (No. 1), 139 atoms in the conventional cell
Cell: a = 10.072 Å, b = 10.203 Å, c = 19.776 Å, α = 89.96 °, β = 82.21 °, γ = 89.85 °
K: neighbours 7 to 12 O at 2.54–3.55 Å
Ti: neighbours 5 O at 1.77–2.26 Å
Sb: neighbours 5 to 6 O at 1.86–2.20 Å
O: neighbours 1 to 3 Sb at 1.86–2.20 Å, 0 to 3 K at 2.54–3.55 Å, 0 to 1 Ti at 1.77–2.26 Å
Volume 2013.6 Å³ per formula unit, formation energy -1.877 eV/atom